# Crystal structures (calculated, machine-learned potential, ±3 kJ/mol per atom)

### MgMn6O8F4
Space group P1 (No. 1), 19 atoms in the conventional cell
Cell: a = 5.604 Å, b = 5.721 Å, c = 7.649 Å, α = 108.09 °, β = 97.31 °, γ = 112.39 °
Mg ×1 at 0.0102 0.9975 0.5027; neighbours 3 F at 1.94–2.00 Å, 3 O at 1.99–2.03 Å
Mn ×1 at 0.3098 0.5434 0.8585; neighbours 4 O at 1.85–2.05 Å, 2 F at 2.09–2.36 Å
Mn ×1 at 0.6378 0.0191 0.6917; neighbours 4 O at 1.88–1.97 Å, 2 F at 2.08–2.29 Å
Mn ×1 at 0.3826 0.9184 0.2802; neighbours 4 O at 1.81–2.02 Å, 1 F at 2.55 Å
Mn ×1 at 0.6842 0.4417 0.1451; neighbours 4 O at 1.87–2.04 Å, 1 F at 2.05 Å
Mn ×1 at 0.9995 0.4885 0.4996; neighbours 4 O at 1.90–1.94 Å, 2 F at 2.20–2.24 Å
Mn ×1 at 0.0245 0.0308 0.0058; neighbours 3 O at 1.88 Å, 3 F at 2.03–2.20 Å
O ×1 at 0.3491 0.6939 0.6754; neighbours 3 Mn at 1.85–1.90 Å
O ×1 at 0.0449 0.6794 0.3267; neighbours 3 Mn at 1.94–2.02 Å, 1 Mg at 1.99 Å
O ×1 at 0.7750 0.1661 0.9589; neighbours 3 Mn at 1.88–2.04 Å
O ×1 at 0.2277 0.8408 0.0303; neighbours 3 Mn at 1.83–2.05 Å
O ×1 at 0.6041 0.8488 0.4278; neighbours 2 Mn at 1.81–1.90 Å, 1 Mg at 2.03 Å
O ×1 at 0.6442 0.2798 0.3251; neighbours 3 Mn at 1.87–1.92 Å
O ×1 at 0.9576 0.3089 0.6762; neighbours 3 Mn at 1.92–1.97 Å, 1 Mg at 2.01 Å
O ×1 at 0.3182 0.3510 0.0269; neighbours 3 Mn at 1.88–1.94 Å
F ×1 at 0.0858 0.1651 0.3173; neighbours 1 Mg at 1.95 Å, 3 Mn at 2.20–2.55 Å
F ×1 at 0.3880 0.1984 0.6465; neighbours 1 Mg at 1.94 Å, 2 Mn at 2.08–2.36 Å
F ×1 at 0.9269 0.8251 0.6922; neighbours 1 Mg at 2.00 Å, 3 Mn at 2.20–2.29 Å
F ×1 at 0.7132 0.6975 0.0025; neighbours 3 Mn at 2.03–2.09 Å
Volume 207.0 Å³ per formula unit, formation energy -4230 kJ/mol

### MgMn6O10F2
Space group P1 (No. 1), 19 atoms in the conventional cell
Cell: a = 5.013 Å, b = 5.635 Å, c = 7.309 Å, α = 81.12 °, β = 83.85 °, γ = 80.46 °
Mg ×1 at 0.4995 0.5043 0.5015; neighbours 1 F at 1.94 Å, 5 O at 1.94–2.16 Å
Mn ×1 at 0.4667 0.4645 0.9934; neighbours 4 O at 1.86–2.19 Å, 1 F at 1.95 Å
Mn ×1 at 0.6061 0.8922 0.6946; neighbours 4 O at 1.96–2.14 Å, 1 F at 2.10 Å
Mn ×1 at 0.4273 0.1157 0.3201; neighbours 5 O at 1.90–2.06 Å
Mn ×1 at 0.0042 0.3233 0.6794; neighbours 5 O at 1.78–1.94 Å, 1 F at 2.02 Å, 1 Mn at 2.78 Å
Mn ×1 at 0.9809 0.6629 0.3159; neighbours 5 O at 1.76–1.96 Å, 1 F at 2.10 Å, 1 Mn at 2.72 Å
Mn ×1 at 0.9914 0.0125 0.0144; neighbours 5 O at 1.84–1.90 Å, 1 F at 2.00 Å, 2 Mn at 2.72–2.78 Å
O ×1 at 0.8751 0.3710 0.4382; neighbours 2 Mn at 1.88–1.91 Å, 1 Mg at 1.94 Å
O ×1 at 0.9001 0.0372 0.7688; neighbours 3 Mn at 1.78–1.96 Å
O ×1 at 0.8706 0.7085 0.0906; neighbours 2 Mn at 1.76–1.89 Å
O ×1 at 0.6519 0.1657 0.0896; neighbours 3 Mn at 1.85–1.93 Å
O ×1 at 0.6581 0.5049 0.7564; neighbours 3 Mn at 1.89–2.14 Å, 1 Mg at 2.10 Å
O ×1 at 0.6409 0.8229 0.4183; neighbours 3 Mn at 1.90–2.10 Å, 1 Mg at 2.02 Å
O ×1 at 0.3497 0.1849 0.5721; neighbours 3 Mn at 1.92–2.06 Å, 1 Mg at 2.04 Å
O ×1 at 0.3290 0.4669 0.2495; neighbours 3 Mn at 1.93–1.96 Å, 1 Mg at 2.16 Å
O ×1 at 0.1242 0.9551 0.2443; neighbours 3 Mn at 1.84–2.06 Å
O ×1 at 0.1439 0.2947 0.9111; neighbours 3 Mn at 1.88–2.19 Å
F ×1 at 0.3359 0.8099 0.9279; neighbours 3 Mn at 1.95–2.10 Å
F ×1 at 0.1305 0.6432 0.5764; neighbours 1 Mg at 1.94 Å, 2 Mn at 2.02–2.10 Å
Volume 200.5 Å³ per formula unit, formation energy -3878 kJ/mol

### MgMn6O8F4
Space group P1 (No. 1), 19 atoms in the conventional cell
Cell: a = 5.586 Å, b = 5.830 Å, c = 6.927 Å, α = 73.01 °, β = 74.49 °, γ = 82.59 °
Mg ×1 at 0.0094 0.5124 0.9936; neighbours 3 F at 1.94–2.01 Å, 3 O at 2.00–2.04 Å
Mn ×1 at 0.6332 0.6907 0.8217; neighbours 4 O at 1.86–2.00 Å, 2 F at 2.08–2.20 Å
Mn ×1 at 0.3804 0.2925 0.6596; neighbours 5 O at 1.91–2.10 Å
Mn ×1 at 0.6408 0.6929 0.3357; neighbours 4 O at 1.87–1.94 Å, 1 F at 2.19 Å
Mn ×1 at 0.4004 0.2981 0.1664; neighbours 3 O at 1.83–1.98 Å, 3 F at 2.04–2.39 Å
Mn ×1 at 0.9782 0.0060 0.5062; neighbours 3 O at 1.85–1.92 Å, 3 F at 1.99–2.18 Å
Mn ×1 at 0.9815 0.0258 0.9942; neighbours 5 O at 1.90–2.31 Å, 1 F at 2.33 Å
O ×1 at 0.8765 0.9222 0.2934; neighbours 3 Mn at 1.90–1.93 Å
O ×1 at 0.5663 0.5641 0.6240; neighbours 3 Mn at 1.87–1.93 Å
O ×1 at 0.2502 0.2347 0.9591; neighbours 3 Mn at 1.95–1.98 Å, 1 Mg at 2.00 Å
O ×1 at 0.1004 0.1068 0.7003; neighbours 3 Mn at 1.90–1.93 Å
O ×1 at 0.7557 0.7811 0.0342; neighbours 3 Mn at 1.94–2.00 Å, 1 Mg at 2.00 Å
O ×1 at 0.4669 0.4185 0.3639; neighbours 3 Mn at 1.84–1.91 Å
O ×1 at 0.6523 0.0069 0.6599; neighbours 3 Mn at 1.85–2.10 Å
O ×1 at 0.7055 0.3585 0.9867; neighbours 3 Mn at 1.83–2.31 Å, 1 Mg at 2.04 Å
F ×1 at 0.0352 0.6419 0.6940; neighbours 1 Mg at 1.96 Å, 2 Mn at 2.18–2.20 Å
F ×1 at 0.3286 0.9602 0.3518; neighbours 3 Mn at 1.99–2.19 Å
F ×1 at 0.0289 0.3600 0.2896; neighbours 1 Mg at 2.01 Å, 2 Mn at 2.05–2.17 Å
F ×1 at 0.2690 0.6979 0.0007; neighbours 1 Mg at 1.94 Å, 3 Mn at 2.08–2.39 Å
Volume 207.6 Å³ per formula unit, formation energy -4279 kJ/mol

### MgMn6O8F4
Space group P-1 (No. 2), 19 atoms in the conventional cell
Cell: a = 5.518 Å, b = 5.757 Å, c = 7.412 Å, α = 70.34 °, β = 69.18 °, γ = 76.87 °
Mg ×1 at 0.0000 0.5000 0.5000; neighbours 4 F at 1.94 Å, 2 O at 2.01 Å
Mn ×1 at 0.0000 0.0000 0.0000; neighbours 4 O at 1.90–2.07 Å, 2 F at 2.22 Å
Mn ×2 at 0.3966 0.2692 0.1279; neighbours 4 O at 1.88–1.95 Å, 1 F at 2.18 Å
Mn ×1 at 0.0000 0.0000 0.5000; neighbours 4 O at 1.93–2.21 Å, 2 F at 1.97 Å
Mn ×2 at 0.3699 0.3634 0.6908; neighbours 4 O at 1.87–1.97 Å, 2 F at 2.00–2.50 Å, 1 Mn at 2.77 Å
O ×2 at 0.7098 0.3353 0.5088; neighbours 3 Mn at 1.89–2.21 Å, 1 Mg at 2.01 Å
O ×2 at 0.0959 0.0917 0.2107; neighbours 3 Mn at 1.93–2.07 Å
O ×2 at 0.3771 0.5171 0.8889; neighbours 3 Mn at 1.88–1.97 Å
O ×2 at 0.6451 0.9674 0.1548; neighbours 3 Mn at 1.87–1.95 Å
F ×2 at 0.0194 0.6257 0.2173; neighbours 1 Mg at 1.94 Å, 2 Mn at 2.00–2.22 Å
F ×2 at 0.7417 0.7811 0.5490; neighbours 1 Mg at 1.94 Å, 3 Mn at 1.97–2.50 Å
Volume 205.7 Å³ per formula unit, formation energy -4128 kJ/mol